# Crystal structures (computed, ±0.05 eV per atom)

### Cu2Al3
Space group P-3m1 (No. 164), 5 atoms in the conventional cell
Cell: a = 4.120 Å, c = 4.994 Å
Al ×1 at 0.0000 0.0000 0.5000; neighbours 6 Cu at 2.50 Å, 6 Al at 2.96 Å
Al ×2 at 0.3333 0.6667 0.8528; neighbours 5 Cu at 2.45–2.57 Å, 6 Al at 2.80–2.96 Å
Cu ×2 at 0.3333 0.6667 0.3433; neighbours 8 Al at 2.45–2.57 Å, 3 Cu at 2.85 Å
Volume 73.4 Å³ per formula unit, formation energy -0.78 eV per formula unit

### CuAl3
Space group Pm-3m (No. 221), 4 atoms in the conventional cell
Cell: a = 3.912 Å
Al ×3 at 0.5000 0.0000 0.0000; neighbours 4 Cu at 2.77 Å, 8 Al at 2.77 Å
Cu ×1 at 0.5000 0.5000 0.5000; neighbours 12 Al at 2.77 Å
Volume 59.9 Å³ per formula unit, formation energy -0.08 eV per formula unit

### Cu3Al
Space group Pmmn (No. 59), 8 atoms in the conventional cell, origin choice 2
Cell: a = 4.215 Å, b = 5.170 Å, c = 4.489 Å
Al ×2 at 0.7500 0.7500 0.6668; neighbours 12 Cu at 2.58–2.60 Å
Cu ×2 at 0.7500 0.2500 0.6677; neighbours 8 Cu at 2.58–2.60 Å, 4 Al at 2.58 Å
Cu ×4 at 0.7500 0.0009 0.1652; neighbours 8 Cu at 2.58–2.60 Å, 4 Al at 2.58–2.60 Å
Volume 48.9 Å³ per formula unit, formation energy -0.77 eV per formula unit

### Cu3Al
Space group P6_3/mmc (No. 194), 8 atoms in the conventional cell
Cell: a = 5.179 Å, c = 4.214 Å
Al ×2 at 0.6667 0.3333 0.2500; neighbours 12 Cu at 2.59 Å
Cu ×6 at 0.3312 0.1656 0.7500; neighbours 8 Cu at 2.57–2.61 Å, 4 Al at 2.59 Å
Volume 49.0 Å³ per formula unit, formation energy -0.75 eV per formula unit

### DyCu4Al
Space group P-6m2 (No. 187), 6 atoms in the conventional cell
Cell: a = 5.131 Å, c = 4.036 Å
Dy ×1 at 0.3333 0.6667 0.0000; neighbours 15 Cu at 2.96–3.26 Å, 3 Al at 2.96 Å, 2 Dy at 4.04 Å
Al ×1 at 0.6667 0.3333 0.0000; neighbours 9 Cu at 2.51–2.96 Å, 3 Dy at 2.96 Å
Cu ×1 at 0.0000 0.0000 0.0000; neighbours 6 Cu at 2.50 Å, 3 Dy at 2.96 Å, 3 Al at 2.96 Å
Cu ×3 at 0.3317 0.1658 0.5000; neighbours 6 Cu at 2.50–2.58 Å, 2 Al at 2.51 Å, 4 Dy at 3.26 Å
Volume 92.0 Å³ per formula unit, formation energy -1.45 eV per formula unit

### DyCuAl
Space group Imma (No. 74), 12 atoms in the conventional cell
Cell: a = 5.411 Å, b = 5.426 Å, c = 7.445 Å
Dy ×4 at 0.0000 0.7500 0.3772; neighbours 6 Cu at 3.09–3.18 Å, 6 Al at 3.12–3.16 Å, 4 Dy at 3.27–3.30 Å
Al ×4 at 0.5000 0.5000 0.5000; neighbours 4 Cu at 2.67 Å, 2 Al at 2.71 Å, 6 Dy at 3.12–3.16 Å
Cu ×4 at 0.7500 0.7500 0.7500; neighbours 4 Al at 2.67 Å, 2 Cu at 2.71 Å, 6 Dy at 3.09–3.18 Å
Volume 54.7 Å³ per formula unit, formation energy -1.23 eV per formula unit